Relaxed crystal structures (computed, ±0.03 eV/atom)

Mn6O7F5
Space group P1 (No. 1), 36 atoms in the conventional cell
Cell: a = 4.465 Å, b = 5.545 Å, c = 14.931 Å, α = 89.98 °, β = 88.86 °, γ = 89.67 °
Mn ×1 at 0.9961 0.1559 0.4093; neighbours 3 O at 1.89–1.98 Å, 3 F at 2.03–2.12 Å
Mn ×1 at 0.0170 0.8524 0.2406; neighbours 3 O at 1.87–1.96 Å, 3 F at 1.96–2.09 Å
Mn ×1 at 0.0275 0.1611 0.0776; neighbours 4 O at 1.87–2.07 Å, 2 F at 1.92–2.24 Å
Mn ×1 at 0.0387 0.1598 0.7423; neighbours 4 O at 1.85–2.09 Å, 2 F at 1.96–2.23 Å
Mn ×1 at 0.0128 0.8372 0.5783; neighbours 4 O at 1.87–2.10 Å, 2 F at 2.00–2.19 Å
Mn ×1 at 0.0354 0.8553 0.9108; neighbours 2 O at 1.88 Å, 4 F at 1.97–2.11 Å
Mn ×1 at 0.4985 0.3607 0.5928; neighbours 4 O at 1.83–1.94 Å, 2 F at 1.93–1.95 Å, 1 Mn at 2.80 Å
Mn ×1 at 0.5063 0.3432 0.9221; neighbours 3 O at 1.90 Å, 3 F at 2.01–2.11 Å
Mn ×1 at 0.4987 0.3541 0.2547; neighbours 4 O at 1.91–2.00 Å, 2 F at 2.06–2.10 Å
Mn ×1 at 0.5101 0.6317 0.0944; neighbours 4 O at 1.80–1.96 Å, 2 F at 1.95–2.02 Å
Mn ×1 at 0.5035 0.6524 0.4244; neighbours 3 O at 1.89–1.95 Å, 3 F at 1.94–2.12 Å
Mn ×1 at 0.4832 0.6296 0.7513; neighbours 4 O at 1.82–1.95 Å, 2 F at 1.99–2.02 Å, 1 Mn at 2.80 Å
O ×1 at 0.2134 0.1183 0.3001; neighbours 3 Mn at 1.89–1.94 Å
O ×1 at 0.2347 0.1047 0.6340; neighbours 3 Mn at 1.85–1.98 Å
O ×1 at 0.2295 0.1103 0.9680; neighbours 3 Mn at 1.87–1.91 Å
O ×1 at 0.2425 0.8886 0.1343; neighbours 3 Mn at 1.87–1.98 Å
O ×1 at 0.2095 0.8873 0.4682; neighbours 3 Mn at 1.87–1.98 Å
O ×1 at 0.2483 0.8867 0.8007; neighbours 3 Mn at 1.89–1.99 Å
O ×1 at 0.2795 0.4073 0.1481; neighbours 3 Mn at 1.80–2.07 Å
O ×1 at 0.2662 0.5879 0.6509; neighbours 3 Mn at 1.82–2.10 Å
O ×1 at 0.2816 0.4052 0.8176; neighbours 3 Mn at 1.82–2.09 Å
O ×1 at 0.7329 0.3808 0.0278; neighbours 3 Mn at 1.90–1.96 Å
O ×1 at 0.7292 0.6193 0.1952; neighbours 3 Mn at 1.81–2.00 Å
O ×1 at 0.7106 0.3840 0.3652; neighbours 3 Mn at 1.92–1.95 Å
O ×1 at 0.7146 0.6164 0.5320; neighbours 3 Mn at 1.89–1.95 Å
O ×1 at 0.7230 0.3756 0.6940; neighbours 3 Mn at 1.83–1.99 Å
F ×1 at 0.2442 0.6196 0.3226; neighbours 3 Mn at 1.94–2.10 Å
F ×1 at 0.2441 0.3830 0.4898; neighbours 3 Mn at 1.93–2.12 Å
F ×1 at 0.2734 0.6170 0.9860; neighbours 3 Mn at 1.95–2.06 Å
F ×1 at 0.7440 0.6289 0.8601; neighbours 3 Mn at 1.97–2.11 Å
F ×1 at 0.7643 0.1219 0.1798; neighbours 3 Mn at 1.92–2.09 Å
F ×1 at 0.7411 0.1308 0.5232; neighbours 3 Mn at 1.95–2.19 Å
F ×1 at 0.7460 0.8851 0.3449; neighbours 3 Mn at 1.96–2.12 Å
F ×1 at 0.7600 0.8611 0.0192; neighbours 3 Mn at 2.01–2.24 Å
F ×1 at 0.7803 0.1272 0.8492; neighbours 3 Mn at 1.96–2.11 Å
F ×1 at 0.7594 0.8594 0.6904; neighbours 3 Mn at 1.99–2.23 Å
Volume 184.8 Å³ per formula unit, formation energy −2.208 eV/atom

Mn6O5F7
Space group P1 (No. 1), 18 atoms in the conventional cell
Cell: a = 4.564 Å, b = 5.631 Å, c = 7.704 Å, α = 90.12 °, β = 90.62 °, γ = 92.87 °
Mn ×1 at 0.4802 0.5097 0.9984; neighbours 3 O at 1.85–1.99 Å, 3 F at 1.98–2.11 Å
Mn ×1 at 0.4848 0.8378 0.3296; neighbours 3 O at 1.91–1.96 Å, 3 F at 2.04–2.12 Å
Mn ×1 at 0.5392 0.1894 0.6481; neighbours 2 O at 2.04 Å, 4 F at 2.09–2.22 Å
Mn ×1 at 0.0079 0.3169 0.3205; neighbours 3 O at 1.89–2.04 Å, 3 F at 1.98–2.34 Å
Mn ×1 at 0.9878 0.6551 0.6893; neighbours 2 O at 1.80–1.87 Å, 4 F at 1.94–2.16 Å
Mn ×1 at 0.0376 0.9820 0.0071; neighbours 2 O at 1.81–2.02 Å, 4 F at 1.87–2.33 Å
O ×1 at 0.2128 0.0377 0.2162; neighbours 3 Mn at 1.81–2.04 Å
O ×1 at 0.1957 0.6892 0.8988; neighbours 3 Mn at 1.85–2.02 Å
O ×1 at 0.3035 0.5433 0.2310; neighbours 3 Mn at 1.94–1.99 Å
O ×1 at 0.7064 0.1137 0.4113; neighbours 3 Mn at 1.89–2.04 Å
O ×1 at 0.6806 0.4877 0.7819; neighbours 3 Mn at 1.80–2.04 Å
F ×1 at 0.1672 0.3606 0.5597; neighbours 3 Mn at 1.98–2.14 Å
F ×1 at 0.3013 0.1893 0.8920; neighbours 3 Mn at 1.87–2.18 Å
F ×1 at 0.2819 0.8583 0.5749; neighbours 3 Mn at 1.94–2.22 Å
F ×1 at 0.7248 0.8034 0.1054; neighbours 3 Mn at 1.87–2.11 Å
F ×1 at 0.7825 0.6355 0.4513; neighbours 3 Mn at 2.04–2.34 Å
F ×1 at 0.8150 0.9773 0.7913; neighbours 3 Mn at 1.94–2.16 Å
F ×1 at 0.7908 0.3132 0.0934; neighbours 3 Mn at 1.98–2.33 Å
Volume 197.7 Å³ per formula unit, formation energy −2.400 eV/atom

Mn3O2F4
Space group P1 (No. 1), 18 atoms in the conventional cell
Cell: a = 4.700 Å, b = 5.647 Å, c = 7.839 Å, α = 93.69 °, β = 92.57 °, γ = 91.86 °
Mn ×1 at 0.5152 0.4233 0.6510; neighbours 2 O at 1.83–1.89 Å, 4 F at 2.02–2.14 Å
Mn ×1 at 0.5039 0.7766 0.0034; neighbours 4 F at 2.03–2.40 Å, 2 O at 2.09–2.12 Å
Mn ×1 at 0.4696 0.1042 0.3303; neighbours 2 O at 1.84–1.87 Å, 4 F at 1.96–2.13 Å
Mn ×1 at 0.0092 0.2286 0.9993; neighbours 2 O at 1.85–1.87 Å, 4 F at 1.96–2.27 Å
Mn ×1 at 0.9944 0.5751 0.3504; neighbours 4 F at 2.04–2.27 Å, 2 O at 2.06–2.10 Å
Mn ×1 at 0.9847 0.9034 0.6769; neighbours 2 O at 1.85–1.87 Å, 4 F at 1.96–2.10 Å
O ×1 at 0.8282 0.9582 0.8872; neighbours 3 Mn at 1.85–2.09 Å
O ×1 at 0.7907 0.6290 0.5826; neighbours 3 Mn at 1.83–2.10 Å
O ×1 at 0.2722 0.0569 0.1173; neighbours 3 Mn at 1.85–2.12 Å
O ×1 at 0.3248 0.3742 0.4335; neighbours 3 Mn at 1.84–2.06 Å
F ×1 at 0.7787 0.3005 0.2146; neighbours 3 Mn at 2.04–2.07 Å
F ×1 at 0.7167 0.1204 0.5386; neighbours 3 Mn at 1.96–2.14 Å
F ×1 at 0.7169 0.4271 0.8840; neighbours 3 Mn at 2.02–2.40 Å
F ×1 at 0.6788 0.8184 0.2535; neighbours 3 Mn at 1.99–2.20 Å
F ×1 at 0.3016 0.6929 0.7721; neighbours 3 Mn at 2.03–2.08 Å
F ×1 at 0.1880 0.5307 0.0911; neighbours 3 Mn at 1.96–2.27 Å
F ×1 at 0.1965 0.8833 0.4668; neighbours 3 Mn at 1.96–2.13 Å
F ×1 at 0.2300 0.1972 0.7471; neighbours 3 Mn at 2.02–2.27 Å
Volume 103.7 Å³ per formula unit, formation energy −2.508 eV/atom


Relaxed crystal structures (±3 kJ/mol per atom)

### MnOF2
Space group P2_1 (No. 4), 16 atoms in the conventional cell
Cell: a = 5.857 Å, b = 3.383 Å, c = 11.376 Å, β = 101.64 °
Mn ×2 at 0.8507 0.5006 0.3354
Mn ×2 at 0.3570 0.0008 0.3525
O ×2 at 0.2256 0.9364 0.0445
O ×2 at 0.7288 0.5583 0.0477
F ×2 at 0.1670 0.5004 0.2672
F ×2 at 0.6448 0.0013 0.2611
F ×2 at 0.0381 0.0004 0.4158
F ×2 at 0.5656 0.5010 0.4275
Volume 55.2 Å³ per formula unit, formation energy -843 kJ/mol

### Mn2OF3
Space group P2_1/c (No. 14), 24 atoms in the conventional cell
Cell: a = 5.446 Å, b = 4.639 Å, c = 11.059 Å, β = 97.75 °
Mn ×2 at 0.0000 0.0000 0.0000
Mn ×2 at 0.5000 0.0000 0.5000
Mn ×4 at 0.7675 0.0504 0.2724
O ×4 at 0.7638 0.2897 0.9466
F ×4 at 0.2529 0.2975 0.4195
F ×4 at 0.0530 0.3306 0.6779
F ×4 at 0.5315 0.3212 0.1675
Volume 69.2 Å³ per formula unit, formation energy -1510 kJ/mol

### Mn3OF8
Space group P-1 (No. 2), 48 atoms in the conventional cell
Cell: a = 4.885 Å, b = 4.902 Å, c = 26.548 Å, α = 90.74 °, β = 91.04 °, γ = 119.50 °
Mn ×2 at 0.1982 0.8323 0.8357
Mn ×2 at 0.1591 0.8297 0.5856
Mn ×2 at 0.1899 0.8727 0.0856
Mn ×2 at 0.1232 0.8507 0.3360
Mn ×2 at 0.4577 0.5042 0.2502
Mn ×1 at 0.5000 0.5000 0.0000
Mn ×1 at 0.5000 0.5000 0.5000
O ×2 at 0.8855 0.8495 0.6233
O ×2 at 0.5147 0.8462 0.8767
F ×2 at 0.8720 0.8954 0.1211
F ×2 at 0.7940 0.8217 0.9585
F ×2 at 0.8008 0.8597 0.4554
F ×2 at 0.1286 0.1998 0.2076
F ×2 at 0.2217 0.1930 0.7076
F ×2 at 0.4995 0.8943 0.3773
F ×2 at 0.1690 0.4393 0.9593
F ×2 at 0.1584 0.4596 0.4587
F ×2 at 0.1384 0.5456 0.1215
F ×2 at 0.1486 0.5009 0.6196
F ×2 at 0.4252 0.1929 0.2915
F ×2 at 0.5092 0.1910 0.7914
F ×2 at 0.5504 0.1787 0.9562
F ×2 at 0.5438 0.2190 0.4600
F ×2 at 0.7692 0.4542 0.2056
F ×2 at 0.8470 0.4364 0.7050
Volume 138.3 Å³ per formula unit, formation energy -2887 kJ/mol

### Mn12O7F17
Space group P1 (No. 1), 36 atoms in the conventional cell
Cell: a = 4.685 Å, b = 5.673 Å, c = 15.501 Å, α = 90.70 °, β = 90.16 °, γ = 90.81 °
Mn ×1 at 0.0349 0.8282 0.4075
Mn ×1 at 0.0006 0.1320 0.2439
Mn ×1 at 0.0257 0.8323 0.0841
Mn ×1 at 0.9281 0.8372 0.7454
Mn ×1 at 0.9664 0.1743 0.5895
Mn ×1 at 0.9830 0.1715 0.9171
Mn ×1 at 0.5132 0.6566 0.5876
Mn ×1 at 0.4615 0.6762 0.9215
Mn ×1 at 0.5292 0.6649 0.2604
Mn ×1 at 0.5062 0.3344 0.0883
Mn ×1 at 0.5153 0.3417 0.4158
Mn ×1 at 0.4904 0.3756 0.7472
O ×1 at 0.8126 0.8728 0.3056
O ×1 at 0.7417 0.8825 0.6420
O ×1 at 0.8256 0.0990 0.1411
O ×1 at 0.6812 0.4059 0.6429
O ×1 at 0.6861 0.6231 0.7992
O ×1 at 0.2412 0.6087 0.0358
O ×1 at 0.3138 0.6404 0.3597
F ×1 at 0.7748 0.8862 0.9809
F ×1 at 0.8057 0.0868 0.4652
F ×1 at 0.7214 0.1191 0.8090
F ×1 at 0.7488 0.6141 0.1536
F ×1 at 0.7630 0.3771 0.3061
F ×1 at 0.7750 0.5988 0.4765
F ×1 at 0.7085 0.3959 0.9722
F ×1 at 0.2862 0.3880 0.2072
F ×1 at 0.2763 0.3989 0.5284
F ×1 at 0.2568 0.3848 0.8507
F ×1 at 0.2132 0.6203 0.6866
F ×1 at 0.2809 0.8836 0.1882
F ×1 at 0.2658 0.8773 0.5201
F ×1 at 0.2390 0.1271 0.3488
F ×1 at 0.2591 0.0899 0.0188
F ×1 at 0.1633 0.8724 0.8498
F ×1 at 0.2054 0.1222 0.7035
Volume 411.9 Å³ per formula unit, formation energy -8860 kJ/mol

### Mn6OF11
Space group Pc (No. 7), 36 atoms in the conventional cell
Cell: a = 4.864 Å, b = 5.740 Å, c = 15.929 Å, β = 91.34 °
Mn ×2 at 0.0027 0.8268 0.4162
Mn ×2 at 0.0105 0.1604 0.2456
Mn ×2 at 0.0108 0.8501 0.0864
Mn ×2 at 0.4777 0.6968 0.5863
Mn ×2 at 0.5148 0.6765 0.9190
Mn ×2 at 0.4907 0.6623 0.2483
O ×2 at 0.2122 0.9296 0.6365
F ×2 at 0.2357 0.8880 0.3102
F ×2 at 0.2221 0.8859 0.9771
F ×2 at 0.2493 0.5935 0.1372
F ×2 at 0.2696 0.3890 0.3089
F ×2 at 0.2914 0.6072 0.4719
F ×2 at 0.7572 0.6260 0.0328
F ×2 at 0.7090 0.3776 0.1944
F ×2 at 0.7328 0.5984 0.3595
F ×2 at 0.7696 0.8718 0.1885
F ×2 at 0.7701 0.8982 0.5245
F ×2 at 0.7740 0.1003 0.3565
Volume 222.3 Å³ per formula unit, formation energy -4955 kJ/mol

### Mn12O7F17
Space group P1 (No. 1), 36 atoms in the conventional cell
Cell: a = 4.771 Å, b = 5.728 Å, c = 15.346 Å, α = 88.31 °, β = 87.71 °, γ = 86.66 °
Mn ×1 at 0.9625 0.1656 0.5872
Mn ×1 at 0.9999 0.8153 0.7548
Mn ×1 at 0.0658 0.2026 0.9184
Mn ×1 at 0.9378 0.1496 0.2439
Mn ×1 at 0.0151 0.8651 0.4135
Mn ×1 at 0.9738 0.8263 0.0826
Mn ×1 at 0.5424 0.3496 0.4199
Mn ×1 at 0.5006 0.3519 0.0875
Mn ×1 at 0.5010 0.3290 0.7489
Mn ×1 at 0.4770 0.6219 0.9141
Mn ×1 at 0.5062 0.6553 0.5823
Mn ×1 at 0.5371 0.6624 0.2478
O ×1 at 0.7531 0.1250 0.6902
O ×1 at 0.7850 0.1493 0.3563
O ×1 at 0.7476 0.8747 0.1952
O ×1 at 0.7272 0.3686 0.5239
O ×1 at 0.7194 0.3877 0.1881
O ×1 at 0.2968 0.4059 0.9872
O ×1 at 0.2749 0.5531 0.8165
F ×1 at 0.7621 0.1345 0.0280
F ×1 at 0.7266 0.8371 0.8619
F ×1 at 0.7766 0.8825 0.5271
F ×1 at 0.7341 0.3365 0.8539
F ×1 at 0.7185 0.6059 0.6970
F ×1 at 0.7460 0.6435 0.3607
F ×1 at 0.7250 0.6180 0.0140
F ×1 at 0.2546 0.3941 0.6470
F ×1 at 0.2877 0.6081 0.4680
F ×1 at 0.2784 0.6117 0.1415
F ×1 at 0.3206 0.4284 0.3155
F ×1 at 0.2486 0.0783 0.8022
F ×1 at 0.2243 0.1280 0.4828
F ×1 at 0.2086 0.9008 0.6343
F ×1 at 0.2290 0.8916 0.9729
F ×1 at 0.1959 0.1309 0.1418
F ×1 at 0.2401 0.9111 0.2932
Volume 418.2 Å³ per formula unit, formation energy -8878 kJ/mol